## Crystal structure (computed, ±1.2 kcal/mol per atom)

### CsGaH4
Space group P4_2/nmc (No. 137), 12 atoms in the conventional cell
Cell: a = 5.482 Å, c = 7.667 Å
Cs ×2; neighbours 12 H at 3.19–3.23 Å
Ga ×2; neighbours 4 H at 1.59 Å
H ×8; neighbours 1 Ga at 1.59 Å, 3 Cs at 3.19–3.23 Å
Volume 115.2 Å³ per formula unit, formation energy -34 kcal/mol